# Rb2CuRCl6 (Fm-3m), R = Pr, Sm, Eu and Tm (calculated, ±0.03 eV per atom)

| compound | a (Å) | energy of formation (eV per formula unit) |
| --- | --- | --- |
| Rb2CuPrCl6 | 10.423 | -20.96 |
| Rb2CuSmCl6 | 10.348 | -21.06 |
| Rb2CuEuCl6 | 10.325 | -20.15 |
| Rb2CuTmCl6 | 10.202 | -21.32 |

# Rb2CuInE6 (Fm-3m), E = F, Cl and Br (±0.03 eV/atom)

compound: Rb2CuInF6, Rb2CuInCl6, Rb2CuInBr6
a (Å): 8.576, 10.022, 10.589
volume per formula unit (Å³): 157.7, 251.7, 296.8
formation energy from the elements (eV/atom): -2.603, -1.636, -1.300

# Rb2CuNdT6 (Fm-3m), T = F, Cl, Br and I (±3 kJ/mol per atom)

Rb2CuNdF6: a 8.929 Å; T–Cu distance 2.23 Å; formation energy from the elements -2987 kJ/mol. Rb2CuNdCl6: a 10.396 Å; T–Cu distance 2.52 Å; formation energy from the elements -2028 kJ/mol. Rb2CuNdBr6: a 10.941 Å; T–Cu distance 2.64 Å; formation energy from the elements -1690 kJ/mol. Rb2CuNdI6: a 11.759 Å; T–Cu distance 2.83 Å; formation energy from the elements -1300 kJ/mol.

# Rb2CuYZ6 (Fm-3m), Z = F, Cl, Br and I (±0.03 eV/atom)

compound   a (Å)   volume per formula unit (Å³)  shortest distance from Z (Å)  energy of formation (eV/atom)
Rb2CuYF6   8.764   168.3                         2.15                          -3.194
Rb2CuYCl6  10.251  269.3                         2.53                          -2.140
Rb2CuYBr6  10.801  315.0                         2.65                          -1.773
Rb2CuYI6   11.632  393.5                         2.84                          -1.353